Relaxed crystal structure (calculated, machine-learned potential, ±0.03 eV per atom)

### Na6ScNb3Si6O24
Space group P1 (No. 1), 120 atoms in the conventional cell
Cell: a = 8.958 Å, b = 8.965 Å, c = 21.868 Å, α = 89.82 °, β = 89.90 °, γ = 60.02 °
Na: neighbours 6 to 8 O at 2.33–3.05 Å
Sc: neighbours 6 O at 2.00–2.17 Å
Nb: neighbours 6 O at 1.87–2.06 Å
Si: neighbours 4 O at 1.58–1.68 Å
O: neighbours 1 Si at 1.58–1.68 Å, 0 to 1 Sc at 2.00–2.17 Å, 0 to 3 Na at 2.33–3.05 Å, 0 to 1 Nb at 1.87–2.06 Å
Volume 507.1 Å³ per formula unit, formation energy -117.09 eV per formula unit